# Pd3Sb polymorphs (computed, from a machine-learned potential, ±3 kJ/mol)

1) Pm-3m, 62.8 Å³ per formula unit, energy above the lowest 6.2 kJ/mol
   Sb: 12 Pd at 2.81 Å
   Pd: 4 Sb at 2.81 Å, 8 Pd at 2.81 Å

2) Fm-3m, 62.7 Å³ per formula unit, energy above the lowest 0.0 kJ/mol
   Sb: 14 Pd at 2.73–3.15 Å
   Pd: 10 Pd at 2.73–3.15 Å, 4 Sb at 2.73 Å
   Pd: 8 Pd at 2.73 Å, 6 Sb at 3.15 Å

3) P6_3/mmc, 62.8 Å³ per formula unit, energy above the lowest 5.6 kJ/mol
   Sb: 12 Pd at 2.80 Å
   Pd: 4 Sb at 2.80 Å, 8 Pd at 2.80–2.83 Å

# Pd3Te polymorphs

a) Fm-3m, 64.7 Å³ per formula unit, energy above the lowest 0.0 kJ/mol
   Te: 14 Pd at 2.76–3.19 Å
   Pd: 10 Pd at 2.76–3.19 Å, 4 Te at 2.76 Å
   Pd: 8 Pd at 2.76 Å, 6 Te at 3.19 Å

b) P4/mmm, 65.8 Å³ per formula unit, energy above the lowest 31.6 kJ/mol
   Te: 10 Pd at 2.76–2.81 Å
   Pd: 10 Pd at 2.74–3.45 Å, 4 Te at 2.81 Å
   Pd: 2 Te at 2.76 Å, 12 Pd at 2.80–3.45 Å

# Pd3Zn polymorphs (±7 meV/atom)

A) I4/mmm, 57.0 Å³ per formula unit, relative energy 0 meV/atom
   Zn: 12 Pd at 2.71–2.75 Å
   Pd: 4 Zn at 2.71 Å, 8 Pd at 2.71–2.75 Å
   Pd: 8 Pd at 2.71 Å, 4 Zn at 2.75 Å
B) Pm-3m, 56.9 Å³ per formula unit, relative energy 20 meV/atom
   Zn: 12 Pd at 2.72 Å
   Pd: 8 Pd at 2.72 Å, 4 Zn at 2.72 Å
C) P6_3/mmc, 57.1 Å³ per formula unit, relative energy 15 meV/atom
   Zn: 12 Pd at 2.71 Å
   Pd: 8 Pd at 2.70–2.75 Å, 4 Zn at 2.71 Å

# Pd5B polymorphs (±4 kJ/mol)

A) I4/mmm, 81.6 Å³ per formula unit, relative energy 76.7 kJ/mol; a = 3.074 Å, c = 17.264 Å
   B (0.000, 0.000, 0.000): 6 Pd at 1.95–2.17 Å
   Pd (0.500, 0.500, 0.613): 1 B at 1.95 Å, 13 Pd at 2.69–3.15 Å
   Pd (0.000, 0.000, 0.500): 4 B at 2.17 Å, 12 Pd at 2.92–3.07 Å
   Pd (0.500, 0.500, 0.795): 13 Pd at 2.68–3.15 Å
B) P2_1/c, 80.5 Å³ per formula unit, relative energy 0.0 kJ/mol; a = 6.290 Å, b = 8.063 Å, c = 8.920 Å, β = 134.6 °
   B (0.785, 0.633, 0.340): 6 Pd at 2.02–2.11 Å
   Pd (0.798, 0.884, 0.349): 1 B at 2.03 Å, 12 Pd at 2.75–2.95 Å
   Pd (0.794, 0.371, 0.348): 2 B at 2.10 Å, 12 Pd at 2.77–2.92 Å
   Pd (0.384, 0.625, 0.038): 1 B at 2.02 Å, 12 Pd at 2.77–2.95 Å
   Pd (0.406, 0.126, 0.046): 1 B at 2.04 Å, 12 Pd at 2.76–2.94 Å
   Pd (0.003, 0.874, 0.746): 1 B at 2.05 Å, 12 Pd at 2.75–2.92 Å

# Pd6P polymorphs (±1.1 kcal/mol)

1) Cm, 102.1 Å³ per formula unit, relative energy 21.2 kcal/mol
   P: 8 Pd at 2.30–2.98 Å
   Pd: 2 P at 2.32 Å, 10 Pd at 2.67–2.99 Å
   Pd: 2 P at 2.35 Å, 11 Pd at 2.77–2.99 Å
   Pd: 1 P at 2.30 Å, 11 Pd at 2.59–3.13 Å
   Pd: 11 Pd at 2.59–2.87 Å
   Pd: 3 P at 2.33–2.98 Å, 11 Pd at 2.78–3.13 Å
   Pd: 12 Pd at 2.76–3.04 Å
2) P2_1/c, 101.8 Å³ per formula unit, relative energy 0.0 kcal/mol
   P: 9 Pd at 2.24–2.98 Å
   Pd: 1 P at 2.25 Å, 11 Pd at 2.71–3.03 Å
   Pd: 1 P at 2.25 Å, 11 Pd at 2.72–3.04 Å
   Pd: 2 P at 2.27–2.69 Å, 11 Pd at 2.72–3.02 Å
   Pd: 2 P at 2.25–2.98 Å, 12 Pd at 2.73–3.04 Å
   Pd: 1 P at 2.24 Å, 12 Pd at 2.73–3.03 Å
   Pd: 2 P at 2.27–2.67 Å, 11 Pd at 2.73–3.03 Å

# Pd7O8 polymorphs (±2 kcal/mol)

A) Pm-3, 178.0 Å³ per formula unit, relative energy 9.8 kcal/mol; a = 5.625 Å
   Pd: 4 to 8 O at 1.99–2.30 Å
   O: 4 Pd at 1.99–2.30 Å

B) P-1, 175.4 Å³ per formula unit, relative energy 0.0 kcal/mol; a = 5.623 Å, b = 7.711 Å, c = 24.273 Å, α = 89.6 °, β = 89.4 °, γ = 89.5 °
   Pd: 4 to 6 O at 1.95–2.34 Å
   O: 3 to 4 Pd at 1.95–2.34 Å